Crystal structures of NiH7C3NO6 (computed, from a machine-learned potential, ±7 meV/atom)

1) C2, 181.8 Å³ per formula unit, relative energy 3 meV/atom
   Ni: 6 O at 2.03–2.08 Å
   H: 0 to 1 C at 1.09 Å, 0 to 1 N at 1.02 Å
   C: 1 H at 1.09 Å, 2 O at 1.25 Å
   N: 4 H at 1.02 Å
   O: 1 C at 1.25 Å, 1 Ni at 2.03–2.08 Å
2) P6_3, 181.4 Å³ per formula unit, relative energy 0 meV/atom
   Ni: 6 O at 2.05 Å
   H: 0 to 1 C at 1.09 Å, 0 to 1 N at 1.01–1.04 Å
   C: 1 H at 1.09 Å, 2 O at 1.25 Å
   N: 4 H at 1.01–1.04 Å
   O: 1 C at 1.25 Å, 1 Ni at 2.05 Å

* * *

Crystal structures of NiH8N2O10 (±3 kcal/mol)

1) P-1, 197.1 Å³ per formula unit, energy above the lowest 9.4 kcal/mol
   Ni: 6 O at 2.02–2.08 Å
   H: 1 O at 0.97–0.99 Å
   N: 3 O at 1.23–1.29 Å
   O: 0 to 2 H at 0.97–0.99 Å, 0 to 1 Ni at 2.02–2.08 Å, 0 to 1 N at 1.23–1.29 Å
2) P-1, 183.2 Å³ per formula unit, energy above the lowest 0.0 kcal/mol
   Ni: 6 O at 2.04–2.07 Å
   H: 1 O at 0.97 Å
   N: 3 O at 1.23–1.29 Å
   O: 0 to 2 H at 0.97 Å, 0 to 1 Ni at 2.04–2.07 Å, 0 to 1 N at 1.23–1.29 Å

* * *

Crystal structures of NiHf3F6 (±7 meV/atom)

A) P1, 151.1 Å³ per formula unit, energy above the lowest 142 meV/atom; a = 5.009 Å, b = 5.178 Å, c = 6.193 Å, α = 101.2 °, β = 94.5 °, γ = 104.6 °
   Hf: 2 to 6 F at 1.91–2.16 Å
   F: 1 to 2 Hf at 1.91–2.16 Å
B) P1, 129.5 Å³ per formula unit, energy above the lowest 0 meV/atom; a = 4.038 Å, b = 5.843 Å, c = 6.321 Å, α = 65.7 °, β = 84.6 °, γ = 72.4 °
   Hf: 4 to 5 F at 2.02–2.41 Å
   F: 2 to 3 Hf at 2.02–2.41 Å

* * *

Crystal structures of NiIn

a) Pm-3m, 29.8 Å³ per formula unit, relative energy 42 meV/atom; a = 3.099 Å
   In (0.500, 0.500, 0.500): 8 Ni at 2.68 Å, 6 In at 3.10 Å
   Ni (0.000, 0.000, 0.000): 8 In at 2.68 Å, 6 Ni at 3.10 Å
b) P6/mmm, 33.7 Å³ per formula unit, relative energy 0 meV/atom; a = 5.207 Å, c = 4.306 Å
   In (0.667, 0.333, 0.500): 6 Ni at 2.63 Å, 3 In at 3.01 Å
   In (0.000, 0.000, 0.000): 6 Ni at 2.60 Å
   Ni (0.000, 0.500, 0.000): 6 In at 2.60–2.63 Å, 4 Ni at 2.60 Å